HoCuSi polymorphs (calculated, ±0.5 kcal/mol)

a) P-6m2, 53.9 Å³ per formula unit, energy above the lowest 3.1 kcal/mol; a = 4.118 Å, c = 3.669 Å
   Ho (0.667, 0.333, 0.000): 6 Si at 3.00 Å, 6 Cu at 3.00 Å, 8 Ho at 3.67–4.12 Å
   Cu (0.000, 0.000, 0.500): 3 Si at 2.38 Å, 6 Ho at 3.00 Å
   Si (0.333, 0.667, 0.500): 3 Cu at 2.38 Å, 6 Ho at 3.00 Å
b) P6_3/mmc, 54.2 Å³ per formula unit, energy above the lowest 0.0 kcal/mol; a = 4.131 Å, c = 7.332 Å
   Ho (0.000, 0.000, 0.500): 6 Cu at 3.01 Å, 6 Si at 3.01 Å, 8 Ho at 3.67–4.13 Å
   Cu (0.333, 0.667, 0.250): 3 Si at 2.39 Å, 6 Ho at 3.01 Å
   Si (0.667, 0.333, 0.250): 3 Cu at 2.39 Å, 6 Ho at 3.01 Å